## Crystal structures (computed, machine-learned potential, ±0.05 eV/atom)

Tb3Mn2C6
Space group P6_3/m (No. 176), 22 atoms in the conventional cell
Cell: a = 8.106 Å, c = 4.961 Å
Tb ×6 at 0.6850 0.0645 0.2500
Mn ×2 at 0.0000 0.0000 0.0000
Mn ×2 at 0.3333 0.6667 0.2500
C ×6 at 0.7726 0.8061 0.2500
C ×6 at 0.5792 0.7150 0.2500
Volume 141.1 Å³ per formula unit, formation energy -0.351 eV/atom

Mg5Si9
Space group P1 (No. 1), 28 atoms in the conventional cell
Cell: a = 5.723 Å, b = 6.639 Å, c = 14.031 Å, α = 83.92 °, β = 82.95 °, γ = 74.73 °
Mg ×1 at 0.0379 0.5381 0.6988
Mg ×1 at 0.0344 0.1543 0.3988
Mg ×1 at 0.5862 0.8674 0.5424
Mg ×1 at 0.4973 0.2576 0.3705
Mg ×1 at 0.6271 0.3479 0.5945
Mg ×1 at 0.1346 0.6389 0.4629
Mg ×1 at 0.9116 0.3965 0.0056
Mg ×1 at 0.1715 0.7292 0.8872
Mg ×1 at 0.4744 0.1764 0.1632
Mg ×1 at 0.3954 0.9903 0.9870
Si ×1 at 0.2456 0.6209 0.1004
Si ×1 at 0.7082 0.7325 0.8608
Si ×1 at 0.9338 0.8637 0.3001
Si ×1 at 0.2772 0.9686 0.7072
Si ×1 at 0.5126 0.8573 0.3140
Si ×1 at 0.7442 0.0652 0.7761
Si ×1 at 0.8013 0.3802 0.2214
Si ×1 at 0.3933 0.3378 0.8214
Si ×1 at 0.0395 0.0637 0.1546
Si ×1 at 0.9543 0.9699 0.6133
Si ×1 at 0.0703 0.1523 0.8434
Si ×1 at 0.8786 0.8752 0.0522
Si ×1 at 0.1255 0.4997 0.2657
Si ×1 at 0.5409 0.6291 0.7278
Si ×1 at 0.5838 0.7130 0.1575
Si ×1 at 0.4544 0.3783 0.9839
Si ×1 at 0.2135 0.2253 0.5615
Si ×1 at 0.6523 0.5709 0.4279
Volume 254.5 Å³ per formula unit, formation energy 0.160 eV/atom

CoNb3Se6
Space group P6_322 (No. 182), 20 atoms in the conventional cell
Cell: a = 5.985 Å, c = 12.427 Å
Nb ×4 at 0.6667 0.3333 0.9995
Nb ×2 at 0.0000 0.0000 0.5000
Co ×2 at 0.6667 0.3333 0.7500
Se ×12 at 0.6721 0.0058 0.3664
Volume 192.8 Å³ per formula unit, formation energy -0.936 eV/atom

LiBi9Si6O26
Space group P-3 (No. 147), 84 atoms in the conventional cell
Cell: a = 9.575 Å, c = 14.007 Å
Li ×2 at 0.3333 0.6667 0.2437
Si ×6 at 0.0303 0.6269 0.3683
Si ×6 at 0.0206 0.6193 0.8703
Bi ×6 at 0.9857 0.7596 0.6291
Bi ×6 at 0.9827 0.7569 0.1258
Bi ×2 at 0.3333 0.6667 0.7344
Bi ×2 at 0.3333 0.6667 0.0228
Bi ×2 at 0.3333 0.6667 0.4731
O ×6 at 0.0665 0.7656 0.2875
O ×6 at 0.0758 0.7553 0.7847
O ×6 at 0.0937 0.7396 0.9630
O ×6 at 0.1069 0.7446 0.4622
O ×6 at 0.1385 0.5400 0.3551
O ×6 at 0.1148 0.5205 0.8555
O ×6 at 0.3442 0.8418 0.6235
O ×6 at 0.3234 0.8270 0.1270
O ×2 at 0.0000 0.0000 0.8751
O ×2 at 0.0000 0.0000 0.6193
Volume 556.1 Å³ per formula unit, formation energy -2.079 eV/atom

Li3Cr4P5O24
Space group Cc (No. 9), 144 atoms in the conventional cell
Cell: a = 16.956 Å, b = 7.809 Å, c = 14.827 Å, β = 117.77 °
Li ×4 at 0.5848 0.4281 0.7800
Li ×4 at 0.3934 0.4228 0.7237
Li ×4 at 0.9684 0.5126 0.0089
Cr ×4 at 0.6565 0.8296 0.8177
Cr ×4 at 0.8953 0.1980 0.0065
Cr ×4 at 0.1122 0.1680 0.5055
Cr ×4 at 0.3460 0.8072 0.6828
P ×4 at 0.0089 0.8203 0.3930
P ×4 at 0.2548 0.0012 0.9568
P ×4 at 0.9915 0.3967 0.2280
P ×4 at 0.9951 0.8413 0.1125
P ×4 at 0.2437 0.4777 0.5364
O ×4 at 0.8215 0.1551 0.0710
O ×4 at 0.4765 0.2145 0.4570
O ×4 at 0.9304 0.8482 0.2839
O ×4 at 0.9251 0.5119 0.2436
O ×4 at 0.2338 0.4401 0.9396
O ×4 at 0.0269 0.0056 0.4343
O ×4 at 0.9122 0.7540 0.1010
O ×4 at 0.2298 0.1334 0.8734
O ×4 at 0.9946 0.2242 0.2766
O ×4 at 0.2033 0.3748 0.7516
O ×4 at 0.1732 0.0848 0.6089
O ×4 at 0.9664 0.3744 0.1157
O ×4 at 0.0903 0.7404 0.3973
O ×4 at 0.3293 0.9016 0.9489
O ×4 at 0.1564 0.3905 0.5207
O ×4 at 0.9834 0.0356 0.0937
O ×4 at 0.3471 0.5786 0.9120
O ×4 at 0.2893 0.8479 0.7380
O ×4 at 0.0844 0.4771 0.2805
O ×4 at 0.0737 0.8356 0.2212
O ×4 at 0.0230 0.7441 0.0395
O ×4 at 0.2736 0.5988 0.6267
O ×4 at 0.1715 0.1162 0.4264
O ×4 at 0.2783 0.9323 0.5621
Volume 434.3 Å³ per formula unit, formation energy -2.204 eV/atom

MgMn12O17F7
Space group P1 (No. 1), 37 atoms in the conventional cell
Cell: a = 4.631 Å, b = 5.510 Å, c = 14.807 Å, α = 88.51 °, β = 89.17 °, γ = 89.94 °
Mg ×1 at 0.9893 0.4190 0.5748
Mn ×1 at 0.0399 0.8919 0.5927
Mn ×1 at 0.0595 0.1811 0.7644
Mn ×1 at 0.0249 0.8367 0.9243
Mn ×1 at 0.0007 0.8199 0.2517
Mn ×1 at 0.0106 0.1526 0.4059
Mn ×1 at 0.9925 0.1521 0.0897
Mn ×1 at 0.4899 0.6404 0.0797
Mn ×1 at 0.4855 0.6409 0.4049
Mn ×1 at 0.5121 0.6586 0.7466
Mn ×1 at 0.5150 0.3692 0.9077
Mn ×1 at 0.4886 0.3933 0.5766
Mn ×1 at 0.4655 0.3483 0.2410
O ×1 at 0.2353 0.9181 0.7004
O ×1 at 0.1974 0.8698 0.3579
O ×1 at 0.2021 0.8780 0.0337
O ×1 at 0.2577 0.1066 0.8699
O ×1 at 0.2397 0.1546 0.5327
O ×1 at 0.2074 0.1023 0.1951
O ×1 at 0.2819 0.6333 0.5206
O ×1 at 0.2910 0.5943 0.8507
O ×1 at 0.2592 0.4130 0.6777
O ×1 at 0.2437 0.3700 0.3483
O ×1 at 0.2579 0.5823 0.1833
O ×1 at 0.7167 0.6156 0.9699
O ×1 at 0.7425 0.3869 0.8064
O ×1 at 0.7355 0.6485 0.6342
O ×1 at 0.7323 0.4012 0.4718
O ×1 at 0.7029 0.3692 0.1367
O ×1 at 0.6991 0.5978 0.2995
F ×1 at 0.2530 0.3772 0.0099
F ×1 at 0.7940 0.8865 0.8149
F ×1 at 0.7958 0.9161 0.4820
F ×1 at 0.7542 0.1702 0.6394
F ×1 at 0.7511 0.1333 0.9778
F ×1 at 0.7530 0.8688 0.1492
F ×1 at 0.7117 0.1092 0.3030
Volume 377.6 Å³ per formula unit, formation energy -2.108 eV/atom


## Crystal structures (±1.2 kcal/mol per atom)

### K2BaMgCoN6O12
Space group Cm (No. 8), 46 atoms in the conventional cell
Cell: a = 10.684 Å, b = 10.886 Å, c = 7.550 Å, β = 132.83 °
K ×4; neighbours 7 O at 2.65–3.46 Å
Ba ×2; neighbours 12 O at 2.72–3.03 Å
Mg ×2; neighbours 4 O at 1.89–1.94 Å
Co ×2; neighbours 5 N at 1.96–2.10 Å
N ×2; neighbours 2 O at 1.41 Å, 1 Co at 1.99 Å
N ×2; neighbours 2 O at 1.26 Å, 1 Co at 2.10 Å
N ×4; neighbours 2 O at 1.24–1.27 Å, 1 Co at 2.10 Å
N ×2; neighbours 2 O at 1.24–1.32 Å, 1 Co at 1.96 Å
N ×2; neighbours 2 O at 1.22–1.28 Å
O ×4; neighbours 1 N at 1.26 Å, 1 K at 2.85 Å, 1 Ba at 2.86 Å
O ×4; neighbours 1 N at 1.41 Å, 1 Mg at 1.94 Å, 1 K at 2.65 Å, 1 Ba at 2.93 Å
O ×2; neighbours 1 N at 1.32 Å, 1 Mg at 1.91 Å, 1 Ba at 2.72 Å
O ×4; neighbours 1 N at 1.27 Å, 2 K at 2.84–2.96 Å, 1 Ba at 2.88 Å
O ×2; neighbours 1 N at 1.22 Å, 2 K at 2.90 Å, 1 Ba at 2.92 Å
O ×2; neighbours 1 N at 1.28 Å, 1 Mg at 1.89 Å, 1 Ba at 2.96 Å
O ×4; neighbours 1 N at 1.24 Å, 1 Ba at 2.90 Å, 1 K at 3.46 Å
O ×2; neighbours 1 N at 1.24 Å, 2 K at 2.75 Å, 1 Ba at 3.03 Å
Volume 322.0 Å³ per formula unit, formation energy −473 kcal/mol

### Zn2Ta2VO8
Space group C2/c (No. 15), 52 atoms in the conventional cell
Cell: a = 19.027 Å, b = 5.884 Å, c = 5.217 Å, β = 90.12 °
Ta ×8; neighbours 6 O at 1.83–2.20 Å
V ×4; neighbours 6 O at 2.10–2.17 Å
Zn ×8; neighbours 4 O at 1.94–2.11 Å
O ×8; neighbours 2 Ta at 1.97–2.01 Å, 1 V at 2.17 Å
O ×8; neighbours 1 Ta at 1.83 Å, 2 V at 2.10–2.12 Å
O ×8; neighbours 1 Zn at 1.96 Å, 2 Ta at 2.01–2.20 Å
O ×8; neighbours 3 Zn at 1.94–2.11 Å, 1 Ta at 2.00 Å
Volume 146.0 Å³ per formula unit, formation energy −773 kcal/mol

### C3H20B3N3
Space group P2_1/c (No. 14), 116 atoms in the conventional cell
Cell: a = 5.630 Å, b = 16.548 Å, c = 10.289 Å, β = 104.17 °
B ×4; neighbours 3 H at 1.22 Å, 1 N at 1.58 Å
B ×4; neighbours 2 H at 1.21 Å, 2 N at 1.57 Å
B ×4; neighbours 2 H at 1.21 Å, 2 N at 1.57 Å
H ×4; neighbours 1 B at 1.22 Å
H ×4; neighbours 1 B at 1.22 Å
H ×4; neighbours 1 B at 1.22 Å
H ×4; neighbours 1 N at 1.02 Å
H ×4; neighbours 1 B at 1.21 Å
H ×4; neighbours 1 B at 1.21 Å
H ×4; neighbours 1 N at 1.02 Å
H ×4; neighbours 1 B at 1.21 Å
H ×4; neighbours 1 B at 1.21 Å
H ×4; neighbours 1 N at 1.02 Å
H ×4; neighbours 1 N at 1.02 Å
H ×4; neighbours 1 C at 1.09 Å
H ×4; neighbours 1 C at 1.09 Å
H ×4; neighbours 1 C at 1.09 Å
H ×4; neighbours 1 C at 1.09 Å
H ×4; neighbours 1 C at 1.09 Å
H ×4; neighbours 1 C at 1.09 Å
H ×4; neighbours 1 C at 1.09 Å
H ×4; neighbours 1 C at 1.09 Å
H ×4; neighbours 1 C at 1.09 Å
C ×4; neighbours 3 H at 1.09 Å, 1 N at 1.47 Å
C ×4; neighbours 3 H at 1.09 Å, 1 N at 1.48 Å
C ×4; neighbours 3 H at 1.09 Å, 1 N at 1.48 Å
N ×4; neighbours 1 H at 1.02 Å, 1 C at 1.47 Å, 2 B at 1.58 Å
N ×4; neighbours 1 H at 1.02 Å, 1 C at 1.48 Å, 2 B at 1.57 Å
N ×4; neighbours 2 H at 1.02 Å, 1 C at 1.48 Å, 1 B at 1.59 Å
Volume 232.4 Å³ per formula unit, formation energy −169 kcal/mol

### Ca2MoSbO6
Space group P2_1/m (No. 11), 20 atoms in the conventional cell
Cell: a = 5.449 Å, b = 7.840 Å, c = 5.644 Å, β = 90.01 °
Ca ×2; neighbours 8 O at 2.33–2.75 Å
Ca ×2; neighbours 8 O at 2.28–2.76 Å
Sb ×2; neighbours 6 O at 1.96–2.05 Å
Mo ×2; neighbours 6 O at 2.05–2.13 Å
O ×4; neighbours 1 Sb at 1.96 Å, 1 Mo at 2.13 Å, 3 Ca at 2.35–2.75 Å
O ×4; neighbours 1 Sb at 1.96 Å, 1 Mo at 2.13 Å, 3 Ca at 2.33–2.76 Å
O ×2; neighbours 2 Sb at 2.05 Å, 2 Ca at 2.33–2.43 Å
O ×2; neighbours 2 Mo at 2.05 Å, 2 Ca at 2.28–2.33 Å
Volume 120.5 Å³ per formula unit, formation energy −557 kcal/mol

### Ba2InSbSe5
Space group Cmc2_1 (No. 36), 36 atoms in the conventional cell
Cell: a = 4.270 Å, b = 18.958 Å, c = 13.040 Å
Ba ×4; neighbours 8 Se at 3.23–3.46 Å
Ba ×4; neighbours 8 Se at 3.23–3.61 Å
In ×4; neighbours 4 Se at 2.54–2.65 Å
Sb ×4; neighbours 5 Se at 2.60–3.01 Å
Se ×4; neighbours 2 In at 2.61 Å, 2 Ba at 3.43–3.61 Å
Se ×4; neighbours 2 Sb at 2.82 Å, 3 Ba at 3.23–3.31 Å
Se ×4; neighbours 1 In at 2.65 Å, 2 Sb at 3.01 Å, 3 Ba at 3.46–3.50 Å
Se ×4; neighbours 1 Sb at 2.60 Å, 4 Ba at 3.31 Å
Se ×4; neighbours 1 In at 2.54 Å, 4 Ba at 3.23–3.28 Å
Volume 263.9 Å³ per formula unit, formation energy −288 kcal/mol

### Sm3Rh4Sn13
Space group Pm-3n (No. 223), 40 atoms in the conventional cell
Cell: a = 9.612 Å
Sm ×6; neighbours 12 Sn at 3.37–3.38 Å, 4 Rh at 3.40 Å, 2 Sm at 4.81 Å
Sn ×24; neighbours 2 Rh at 2.64 Å, 4 Sn at 2.94–3.30 Å, 3 Sm at 3.37–3.38 Å
Sn ×2; neighbours 12 Sn at 3.30 Å
Rh ×8; neighbours 6 Sn at 2.64 Å, 3 Sm at 3.40 Å
Volume 444.0 Å³ per formula unit, formation energy −305 kcal/mol

### Co2TiO4
Space group Imma (No. 74), 28 atoms in the conventional cell
Cell: a = 5.888 Å, b = 5.945 Å, c = 8.530 Å
Ti ×4; neighbours 6 O at 1.94–1.98 Å
Co ×4; neighbours 4 O at 1.95–1.99 Å
Co ×4; neighbours 6 O at 2.05–2.15 Å
O ×8; neighbours 2 Ti at 1.98 Å, 2 Co at 1.99–2.15 Å
O ×8; neighbours 1 Ti at 1.94 Å, 3 Co at 1.95–2.05 Å
Volume 74.6 Å³ per formula unit, formation energy −345 kcal/mol

### Ho6Ni2Ga
Space group Immm (No. 71), 36 atoms in the conventional cell
Cell: a = 9.119 Å, b = 9.373 Å, c = 9.882 Å
Ho ×8; neighbours 2 Ni at 2.74–3.17 Å, 2 Ga at 2.98–3.18 Å, 12 Ho at 3.42–4.69 Å
Ho ×8; neighbours 3 Ni at 2.87–3.02 Å, 2 Ga at 3.09–3.58 Å, 10 Ho at 3.40–3.95 Å
Ho ×8; neighbours 3 Ni at 2.69–2.86 Å, 1 Ga at 3.26 Å, 10 Ho at 3.42–3.65 Å
Ga ×2; neighbours 12 Ho at 3.18–3.58 Å
Ga ×2; neighbours 8 Ho at 2.98–3.09 Å
Ni ×4; neighbours 8 Ho at 2.74–3.02 Å, 1 Ni at 2.86 Å
Ni ×4; neighbours 1 Ni at 2.41 Å, 8 Ho at 2.69–3.17 Å
Volume 211.1 Å³ per formula unit, formation energy −80 kcal/mol